Relaxed crystal structure (computed, machine-learned potential, ±0.03 eV/atom)

CuYO2
Space group R-3m (No. 166), 12 atoms in the conventional cell
Cell: a = 3.515 Å, c = 17.078 Å
Y ×3 at 0.0000 0.0000 0.5000; neighbours 6 O at 2.27 Å
Cu ×3 at 0.6667 0.3333 0.3333; neighbours 2 O at 1.82 Å
O ×6 at 0.3333 0.6667 0.5601; neighbours 1 Cu at 1.82 Å, 3 Y at 2.27 Å
Volume 60.9 Å³ per formula unit, formation energy −2.727 eV/atom

* * *

Relaxed crystal structures

### Cu2Y4O7
Space group C2/m (No. 12), 26 atoms in the conventional cell
Cell: a = 11.977 Å, b = 3.637 Å, c = 8.274 Å, β = 109.56 °
Y ×4 at 0.8580 0.5000 0.6623
Y ×4 at 0.6633 0.0000 0.8207
Cu ×2 at 0.5000 0.5000 0.5000
Cu ×2 at 0.5000 0.5000 0.0000
O ×4 at 0.7494 0.0000 0.6204
O ×2 at 0.5000 0.0000 0.5000
O ×4 at 0.9857 0.0000 0.2116
O ×4 at 0.7815 0.5000 0.8877
Volume 169.8 Å³ per formula unit, formation energy -3.119 eV/atom

---

### Cu2Y2O5
Space group Pna2_1 (No. 33), 36 atoms in the conventional cell
Cell: a = 10.772 Å, b = 3.485 Å, c = 12.422 Å
Y ×4 at 0.4577 0.2774 0.1713
Y ×4 at 0.2922 0.2762 0.5006
Cu ×4 at 0.2389 0.8419 0.2848
Cu ×4 at 0.0108 0.6616 0.3874
O ×4 at 0.0753 0.2703 0.0257
O ×4 at 0.0728 0.7233 0.2379
O ×4 at 0.3752 0.1682 0.3360
O ×4 at 0.1769 0.7805 0.4345
O ×4 at 0.1748 0.2753 0.6466
Volume 116.6 Å³ per formula unit, formation energy -2.567 eV/atom

---

### ZnCu2O4
Space group Pbcm (No. 57), 28 atoms in the conventional cell
Cell: a = 3.059 Å, b = 9.779 Å, c = 9.097 Å
Zn ×4 at 0.3509 0.6548 0.7500
Cu ×8 at 0.8372 0.8854 0.5691
O ×8 at 0.1389 0.0422 0.8842
O ×4 at 0.4844 0.7500 0.0000
O ×4 at 0.8470 0.7003 0.2500
Volume 68.0 Å³ per formula unit, formation energy -0.887 eV/atom